# Crystal structures of Li4ZnP2S8 (computed, from a machine-learned potential, ±7 meV/atom)

A) P1, 299.7 Å³ per formula unit, relative energy 3 meV/atom
   Li: 4 S at 2.34–2.66 Å
   Zn: 4 S at 2.30–2.43 Å
   P: 4 S at 1.99–2.11 Å
   S: 1 P at 1.99–2.11 Å, 1 to 3 Li at 2.34–2.66 Å, 0 to 2 Zn at 2.30–2.43 Å
B) P1, 299.7 Å³ per formula unit, relative energy 3 meV/atom
   Li: 4 S at 2.31–2.68 Å
   Zn: 4 S at 2.29–2.39 Å
   P: 4 S at 1.99–2.11 Å
   S: 1 P at 1.99–2.11 Å, 0 to 1 Zn at 2.29–2.39 Å, 1 to 3 Li at 2.31–2.68 Å
C) P2_1, 297.9 Å³ per formula unit, relative energy 0 meV/atom
   Li: 4 S at 2.33–2.64 Å
   Zn: 4 S at 2.32–2.38 Å
   P: 4 S at 2.01–2.07 Å
   S: 1 P at 2.01–2.07 Å, 1 to 3 Li at 2.33–2.64 Å, 0 to 1 Zn at 2.32–2.38 Å

# Crystal structures of Li4Zr3O8 (±10 kJ/mol)

1) C222, 165.5 Å³ per formula unit, relative energy 41.6 kJ/mol; a = 6.045 Å, b = 8.957 Å, c = 6.113 Å
   Li: 6 O at 2.09–2.46 Å
   Zr: 6 O at 2.04–2.27 Å
   O: 2 to 3 Zr at 2.04–2.27 Å, 3 Li at 2.09–2.46 Å

2) P2/c, 160.3 Å³ per formula unit, relative energy 0.0 kJ/mol; a = 5.341 Å, b = 6.126 Å, c = 10.000 Å, β = 101.5 °
   Li: 6 O at 2.08–2.33 Å
   Zr: 6 O at 1.98–2.26 Å
   O: 2 to 3 Zr at 1.98–2.26 Å, 3 Li at 2.08–2.33 Å